# Crystal structure (computed, ±0.7 kcal/mol per atom)

Fe5O3F7
Space group P1 (No. 1), 30 atoms in the conventional cell
Cell: a = 4.662 Å, b = 4.672 Å, c = 15.467 Å, α = 90.25 °, β = 90.35 °, γ = 91.06 °
Fe ×1 at 0.0275 0.0300 0.6012
Fe ×1 at 0.0305 0.0343 0.3979
Fe ×1 at 0.9544 0.9780 0.1936
Fe ×1 at 0.9747 0.0242 0.0006
Fe ×1 at 0.9566 0.9743 0.8071
Fe ×1 at 0.4810 0.4849 0.5011
Fe ×1 at 0.5202 0.4814 0.1054
Fe ×1 at 0.4992 0.5098 0.3009
Fe ×1 at 0.5283 0.4774 0.8936
Fe ×1 at 0.4975 0.5060 0.6982
O ×1 at 0.8062 0.1795 0.0979
O ×1 at 0.7986 0.1815 0.9024
O ×1 at 0.6871 0.6896 0.2071
O ×1 at 0.6853 0.6811 0.8024
O ×1 at 0.3176 0.3241 0.5982
O ×1 at 0.3240 0.3315 0.3970
F ×1 at 0.8117 0.2253 0.4979
F ×1 at 0.7970 0.2018 0.2943
F ×1 at 0.8031 0.1879 0.7076
F ×1 at 0.7182 0.7212 0.5916
F ×1 at 0.7148 0.7201 0.3981
F ×1 at 0.7015 0.6856 0.9959
F ×1 at 0.2839 0.2830 0.2065
F ×1 at 0.3065 0.2967 0.9956
F ×1 at 0.2817 0.2784 0.8066
F ×1 at 0.2232 0.8174 0.4979
F ×1 at 0.1950 0.7907 0.0962
F ×1 at 0.1946 0.8054 0.2925
F ×1 at 0.1849 0.8128 0.7096
F ×1 at 0.1954 0.7861 0.9051
Volume 168.4 Å³ per formula unit, formation energy -766 kcal/mol


# Crystal structures (±0.03 eV/atom)

### Fe3O2F4
Space group Pc (No. 7), 18 atoms in the conventional cell
Cell: a = 4.656 Å, b = 4.638 Å, c = 10.372 Å, β = 116.49 °
Fe ×2 at 0.1854 0.7738 0.1744; neighbours 2 O at 1.94–2.00 Å, 4 F at 2.07–2.15 Å
Fe ×2 at 0.8316 0.7842 0.8232; neighbours 2 O at 1.85–1.87 Å, 4 F at 2.02–2.08 Å
Fe ×2 at 0.4636 0.7699 0.4977; neighbours 2 O at 1.85–1.87 Å, 4 F at 1.99–2.16 Å
O ×2 at 0.4743 0.9341 0.6647; neighbours 3 Fe at 1.87–1.94 Å
O ×2 at 0.1393 0.9465 0.3409; neighbours 3 Fe at 1.85–2.00 Å
F ×2 at 0.7948 0.9570 0.9941; neighbours 3 Fe at 2.01–2.12 Å
F ×2 at 0.8651 0.4540 0.1635; neighbours 3 Fe at 2.05–2.16 Å
F ×2 at 0.5572 0.4589 0.8485; neighbours 3 Fe at 2.07–2.15 Å
F ×2 at 0.1887 0.4377 0.4931; neighbours 3 Fe at 1.99–2.13 Å
Volume 100.2 Å³ per formula unit, formation energy -2.194 eV/atom

### Fe2O2F5
Space group Imma (No. 74), 36 atoms in the conventional cell
Cell: a = 7.222 Å, b = 10.622 Å, c = 6.118 Å
Fe ×4 at 0.0000 0.0000 0.5000; neighbours 2 O at 1.63 Å, 4 F at 1.88 Å
Fe ×4 at 0.7500 0.2500 0.7500; neighbours 6 F at 1.92 Å
O ×8 at 0.0000 0.9690 0.7601; neighbours 1 Fe at 1.63 Å
F ×16 at 0.1856 0.8777 0.4605; neighbours 2 Fe at 1.88–1.93 Å
F ×4 at 0.0000 0.7500 0.1430; neighbours 2 Fe at 1.92 Å
Volume 117.3 Å³ per formula unit, formation energy -1.617 eV/atom

### Fe3O2F4
Space group C2/m (No. 12), 36 atoms in the conventional cell
Cell: a = 6.423 Å, b = 6.832 Å, c = 9.127 Å, β = 90.56 °
Fe ×2 at 0.0000 0.0000 0.0000; neighbours 2 O at 1.90 Å, 4 F at 2.01 Å
Fe ×4 at 0.5302 0.5000 0.6653; neighbours 1 O at 1.90 Å, 5 F at 2.02–2.10 Å
Fe ×4 at 0.9854 0.5000 0.8443; neighbours 3 O at 1.90–1.96 Å, 3 F at 2.05–2.21 Å
Fe ×2 at 0.0000 0.5000 0.5000; neighbours 2 O at 1.90 Å, 4 F at 2.00–2.04 Å
O ×4 at 0.2036 0.5000 0.9962; neighbours 3 Fe at 1.90–1.96 Å
O ×4 at 0.1735 0.5000 0.3325; neighbours 3 Fe at 1.90 Å
F ×8 at 0.0046 0.2004 0.8385; neighbours 3 Fe at 2.01–2.10 Å
F ×4 at 0.0000 0.2075 0.5000; neighbours 3 Fe at 2.00–2.08 Å
F ×4 at 0.2158 0.5000 0.6659; neighbours 3 Fe at 2.02–2.21 Å
Volume 100.1 Å³ per formula unit, formation energy -2.184 eV/atom